## Relaxed crystal structure (computed, ±0.7 kcal/mol per atom)

LiS
Space group Immm (No. 71), 4 atoms in the conventional cell
Cell: a = 2.517 Å, b = 4.362 Å, c = 5.226 Å
Li ×2 at 0.5000 0.0000 0.0000
S ×2 at 0.0000 0.5000 0.0000
Volume 28.7 Å³ per formula unit, formation energy -41 kcal/mol